Lowest-energy products of mixtures of solids, 0 K (calculated)

CaF2 + XeF2: no products of lower energy found

AsF3 + EuF3: no products of lower energy found


AsCl5 + DyCl3: no products of lower energy found

3 PCl5 + 5 Tl = 3 PCl3 + Tl2Cl3 + 3 TlCl
Formation energies (kcal/mol): PCl5 -104.5; Tl 0.0; PCl3 -76.3; Tl2Cl3 -116.3; TlCl -48.4.
ΔE = 3×(-76.3) + 1×(-116.3) + 3×(-48.4) − 3×(-104.5) − 5×(0.0) ≈ -177 ± 10 kcal/mol

LuCl3 + HfCl4: no products of lower energy found

IrF4 + ErF3: no products of lower energy found

2 InBr3 + 3 Eu = 2 In + 3 EuBr2
Formation energies (kcal/mol): InBr3 -91; Eu 0; In 0; EuBr2 -167.
ΔE = 2×(0) + 3×(-167) − 2×(-91) − 3×(0) = -319 ± 5 kcal/mol

2 Sb2S3 + 3 Tc = 4 Sb + 3 TcS2
Formation energies (kcal/mol): Sb2S3 -35.2; Tc 0.0; Sb 0.0; TcS2 -47.7.
ΔE = 4×(0.0) + 3×(-47.7) − 2×(-35.2) − 3×(0.0) ≈ -73 ± 10 kcal/mol

CuO + Mn = Cu + MnO
Formation energies (kcal/mol): CuO -37; Mn 0; Cu 0; MnO -94.
ΔE = 1×(0) + 1×(-94) − 1×(-37) − 1×(0) = -57 ± 1.4 kcal/mol

Sb2O5 + IrO2: no products of lower energy found


SrCl2 + Pt: no products of lower energy found

SnI2 + GeI4: no products of lower energy found

3 LaI3 + Y → 3 LaI2 + YI3
Formation energies (eV): LaI3 -6.978; Y 0.000; LaI2 -4.863; YI3 -6.544.
ΔE = 3×(-4.863) + 1×(-6.544) − 3×(-6.978) − 1×(0.000) ≈ -0.20 ± 0.3 eV

3 PdF2 + XeF6 → 2 PdF3 + PdF4 + XeF2
Formation energies (eV): PdF2 -3.736; XeF6 -3.475; PdF3 -5.029; PdF4 -5.671; XeF2 -1.571.
ΔE = 2×(-5.029) + 1×(-5.671) + 1×(-1.571) − 3×(-3.736) − 1×(-3.475) ≈ -2.62 ± 0.12 eV